# Relaxed crystal structure (computed, machine-learned potential, ±0.03 eV/atom)

### BaMg6HfO8
Space group Pm (No. 6), 16 atoms in the conventional cell
Cell: a = 4.188 Å, b = 4.187 Å, c = 12.148 Å, β = 90.18 °
Ba ×1; neighbours 4 O at 2.57 Å
Hf ×1; neighbours 6 O at 2.04–2.10 Å
Mg ×1; neighbours 5 O at 2.10–2.14 Å
Mg ×1; neighbours 6 O at 2.05–2.17 Å
Mg ×1; neighbours 4 O at 2.16–2.18 Å
Mg ×1; neighbours 6 O at 1.96–2.36 Å
Mg ×1; neighbours 4 O at 2.14 Å
Mg ×1; neighbours 6 O at 1.96–2.38 Å
O ×1; neighbours 1 Hf at 2.07 Å, 4 Mg at 2.14 Å
O ×1; neighbours 1 Hf at 2.04 Å, 4 Mg at 2.14 Å
O ×1; neighbours 5 Mg at 2.05–2.18 Å
O ×1; neighbours 6 Mg at 2.11–2.17 Å
O ×1; neighbours 3 Mg at 1.96–2.10 Å, 2 Ba at 2.57 Å
O ×1; neighbours 3 Mg at 2.10–2.36 Å, 2 Hf at 2.10 Å
O ×1; neighbours 3 Mg at 1.96–2.10 Å, 2 Ba at 2.57 Å
O ×1; neighbours 3 Mg at 2.09–2.38 Å, 2 Hf at 2.10 Å
Volume 213.0 Å³ per formula unit, formation energy -2.829 eV/atom